# Crystal structures (calculated, machine-learned potential, ±5 kJ/mol per atom)

### MgSn2
Space group Cmcm (No. 63), 12 atoms in the conventional cell
Cell: a = 3.413 Å, b = 15.755 Å, c = 5.510 Å
Mg ×4 at 0.0000 0.7147 0.2500; neighbours 6 Sn at 3.05–3.10 Å, 6 Mg at 3.41 Å
Sn ×4 at 0.5000 0.8752 0.2500; neighbours 4 Mg at 3.05–3.10 Å, 8 Sn at 3.24–3.45 Å
Sn ×4 at 0.5000 0.5503 0.2500; neighbours 2 Mg at 3.10 Å, 10 Sn at 3.18–3.45 Å
Volume 74.1 Å³ per formula unit, formation energy -1 kJ/mol

### Be2NCl5
Space group Fdd2 (No. 43), 128 atoms in the conventional cell
Cell: a = 14.535 Å, b = 14.627 Å, c = 13.714 Å
Be ×16 at 0.6748 0.6598 0.3424; neighbours 4 Cl at 1.89–2.13 Å
Be ×16 at 0.3300 0.6848 0.6759; neighbours 4 Cl at 1.94–2.31 Å
N ×16 at 0.4747 0.8815 0.1266; neighbours 1 Cl at 1.64 Å
Cl ×8 at 0.2500 0.7500 0.9207; neighbours 2 Be at 2.02 Å
Cl ×8 at 0.2500 0.7500 0.5779; neighbours 2 Be at 2.02 Å
Cl ×16 at 0.2642 0.5888 0.7449; neighbours 2 Be at 1.95–2.13 Å
Cl ×16 at 0.4118 0.7638 0.7495; neighbours 2 Be at 1.94–2.11 Å
Cl ×16 at 0.6059 0.5741 0.4149; neighbours 1 Be at 1.89 Å
Cl ×16 at 0.4266 0.6096 0.5689; neighbours 1 N at 1.64 Å, 1 Be at 2.31 Å
Volume 182.2 Å³ per formula unit, formation energy -596 kJ/mol

### MgPmAu2
Space group Fm-3m (No. 225), 16 atoms in the conventional cell
Cell: a = 6.952 Å
Pm ×4 at 0.0000 0.0000 0.0000; neighbours 8 Au at 3.01 Å, 6 Mg at 3.48 Å, 12 Pm at 4.92 Å
Mg ×4 at 0.5000 0.5000 0.5000; neighbours 8 Au at 3.01 Å, 6 Pm at 3.48 Å
Au ×8 at 0.7500 0.2500 0.2500; neighbours 4 Pm at 3.01 Å, 4 Mg at 3.01 Å
Volume 84.0 Å³ per formula unit, formation energy -264 kJ/mol
Same arrangement of atoms: LiThHg2, Li2SmTl, AcAu2Hg, YbZn2Al

### Hg2SnS2Br2
Space group P2_1/c (No. 14), 28 atoms in the conventional cell
Cell: a = 8.657 Å, b = 12.107 Å, c = 7.509 Å, β = 105.86 °
Sn ×4 at 0.1149 0.1475 0.4072; neighbours 3 Br at 2.72–3.21 Å, 2 S at 2.75–3.07 Å
Hg ×4 at 0.2825 0.5177 0.5344; neighbours 2 S at 2.35 Å, 4 Br at 3.18–3.34 Å
Hg ×4 at 0.5670 0.2924 0.8197; neighbours 3 S at 2.42–2.66 Å, 2 Br at 3.17–3.45 Å
S ×4 at 0.2915 0.3363 0.6539; neighbours 2 Hg at 2.37–2.43 Å, 2 Sn at 2.75–3.07 Å
S ×4 at 0.7448 0.1993 0.0812; neighbours 3 Hg at 2.35–2.66 Å
Br ×4 at 0.3739 0.0509 0.6443; neighbours 1 Sn at 2.72 Å, 4 Hg at 3.17–3.45 Å
Br ×4 at 0.0307 0.9360 0.2666; neighbours 2 Sn at 2.79–3.21 Å, 2 Hg at 3.18 Å
Volume 189.3 Å³ per formula unit, formation energy -335 kJ/mol

### DyWO5
Space group P2_1/c (No. 14), 28 atoms in the conventional cell
Cell: a = 5.310 Å, b = 12.395 Å, c = 6.864 Å, β = 118.02 °
Dy ×4 at 0.8460 0.4378 0.7186; neighbours 8 O at 2.29–2.39 Å
W ×4 at 0.5930 0.1331 0.6533; neighbours 5 O at 1.74–2.54 Å
O ×4 at 0.0331 0.0574 0.9790; neighbours 1 O at 1.53 Å, 2 Dy at 2.29 Å, 1 W at 2.54 Å
O ×4 at 0.5193 0.5758 0.6552; neighbours 1 W at 1.82 Å, 2 Dy at 2.33–2.39 Å
O ×4 at 0.7906 0.0558 0.5388; neighbours 1 W at 1.85 Å, 2 Dy at 2.35–2.37 Å
O ×4 at 0.7399 0.2611 0.7468; neighbours 1 W at 1.75 Å, 1 Dy at 2.29 Å
O ×4 at 0.7270 0.8398 0.5826; neighbours 1 W at 1.74 Å, 1 Dy at 2.36 Å
Volume 99.7 Å³ per formula unit, formation energy -1824 kJ/mol

### Sr2TmBiO6
Space group P2_1/c (No. 14), 20 atoms in the conventional cell
Cell: a = 5.840 Å, b = 5.939 Å, c = 10.140 Å, β = 125.04 °
Sr ×4 at 0.2599 0.5413 0.2501; neighbours 8 O at 2.51–2.94 Å
Tm ×2 at 0.0000 0.0000 0.0000; neighbours 6 O at 2.20 Å
Bi ×2 at 0.5000 0.0000 0.5000; neighbours 6 O at 2.08 Å
O ×4 at 0.1708 0.9718 0.2577; neighbours 1 Bi at 2.08 Å, 1 Tm at 2.20 Å, 2 Sr at 2.51–2.62 Å
O ×4 at 0.6515 0.2850 0.4531; neighbours 1 Bi at 2.09 Å, 1 Tm at 2.21 Å, 3 Sr at 2.53–2.93 Å
O ×4 at 0.7403 0.7986 0.4550; neighbours 1 Bi at 2.08 Å, 1 Tm at 2.20 Å, 3 Sr at 2.53–2.94 Å
Volume 144.0 Å³ per formula unit, formation energy -2642 kJ/mol

### PtCI2O
Space group C2/c (No. 15), 40 atoms in the conventional cell
Cell: a = 10.593 Å, b = 8.887 Å, c = 12.827 Å, β = 111.77 °
Pt ×8 at 0.3238 0.4126 0.9227; neighbours 1 C at 1.86 Å, 3 I at 2.60–2.63 Å
C ×8 at 0.8545 0.4352 0.5850; neighbours 1 O at 1.13 Å, 1 Pt at 1.86 Å
I ×8 at 0.7618 0.1973 0.7244; neighbours 1 Pt at 2.60 Å
I ×8 at 0.4290 0.3769 0.5742; neighbours 2 Pt at 2.62 Å
O ×8 at 0.4639 0.0513 0.0926; neighbours 1 C at 1.13 Å
Volume 140.2 Å³ per formula unit, formation energy -196 kJ/mol

### KFeBiWO6
Space group F-43m (No. 216), 40 atoms in the conventional cell
Cell: a = 7.867 Å
K ×4 at 0.2500 0.7500 0.2500; neighbours 12 O at 2.78 Å
Fe ×4 at 0.0000 0.5000 0.5000; neighbours 6 O at 2.02 Å
Bi ×4 at 0.2500 0.7500 0.7500; neighbours 12 O at 2.78 Å
W ×4 at 0.0000 0.0000 0.5000; neighbours 6 O at 1.92 Å
O ×24 at 0.2561 0.5000 0.5000; neighbours 1 W at 1.92 Å, 1 Fe at 2.02 Å, 2 Bi at 2.78 Å, 2 K at 2.78 Å
Volume 121.7 Å³ per formula unit, formation energy -1693 kJ/mol
Same arrangement of atoms: BaSrSmNbO6, BaCaTbSbO6, BaCaSmMnO6, NaCeZrNbO6